# Crystal structure (calculated, from a machine-learned potential, ±0.03 eV/atom)

### LiFeBO3
Space group P-1 (No. 2), 24 atoms in the conventional cell
Cell: a = 3.122 Å, b = 8.947 Å, c = 9.397 Å, α = 90.00 °, β = 90.08 °, γ = 92.26 °
Li ×2 at 0.2408 0.1315 0.6972; neighbours 4 O at 1.89–2.04 Å
Li ×2 at 0.2533 0.3684 0.1973; neighbours 4 O at 1.89–2.04 Å
Fe ×2 at 0.7494 0.1989 0.9405; neighbours 5 O at 2.05–2.09 Å
Fe ×2 at 0.7463 0.3010 0.4405; neighbours 5 O at 2.05–2.09 Å
B ×2 at 0.2513 0.1056 0.2145; neighbours 3 O at 1.36–1.40 Å
B ×2 at 0.2478 0.3944 0.7144; neighbours 3 O at 1.36–1.40 Å
O ×2 at 0.7295 0.0460 0.7782; neighbours 1 B at 1.36 Å, 2 Li at 1.89 Å, 1 Fe at 2.05 Å
O ×2 at 0.7649 0.4538 0.2783; neighbours 1 B at 1.36 Å, 2 Li at 1.89 Å, 1 Fe at 2.05 Å
O ×2 at 0.2341 0.1918 0.3348; neighbours 1 B at 1.37 Å, 1 Li at 2.04 Å, 2 Fe at 2.09 Å
O ×2 at 0.2602 0.3080 0.8348; neighbours 1 B at 1.37 Å, 1 Li at 2.04 Å, 2 Fe at 2.09 Å
O ×2 at 0.2504 0.1820 0.0849; neighbours 1 B at 1.40 Å, 1 Li at 1.97 Å, 2 Fe at 2.07 Å
O ×2 at 0.2470 0.3179 0.5849; neighbours 1 B at 1.40 Å, 1 Li at 1.97 Å, 2 Fe at 2.07 Å
Volume 65.6 Å³ per formula unit, formation energy -2.183 eV/atom